# Ho2ZnG (Fm-3m), G = Ga, In and Tl (calculated, ±5 kJ/mol per atom)

compound,a (Å),volume per formula unit (Å³),energy of formation (kJ/mol)
Ho2ZnGa,7.018,86.4,-216
Ho2ZnIn,7.240,94.9,-191
Ho2ZnTl,7.288,96.8,-167

* * *

# Ho4ECd (F-43m), E = Ni, Pd and Pt (±0.05 eV per atom)

| compound | a (Å) | E–Ho distance (Å) | energy of formation (eV per formula unit) |
| --- | --- | --- | --- |
| Ho4NiCd | 13.318 | 2.75 | -1.87 |
| Ho4PdCd | 13.489 | 2.83 | -2.81 |
| Ho4PtCd | 13.493 | 2.81 | -3.67 |

* * *

# Ho4MGa12 (Im-3m), M = Ni, Pd and Pt

- Ho4NiGa12: a 8.458 Å, volume per formula unit 302.5 Å³, M–Ga distance 2.43 Å, formation energy −11.21 eV per formula unit
- Ho4PdGa12: a 8.505 Å, volume per formula unit 307.6 Å³, M–Ga distance 2.51 Å, formation energy −11.97 eV per formula unit
- Ho4PtGa12: a 8.500 Å, volume per formula unit 307.1 Å³, M–Ga distance 2.52 Å, formation energy −12.25 eV per formula unit

* * *

# Ho5J2Bi (I4/mcm), J = Ni, Pd and Pt (±0.05 eV/atom)

- Ho5Ni2Bi: a 7.645 Å, c 13.105 Å, volume per formula unit 191.5 Å³, J–Ho distance 2.83 Å, formation energy -0.534 eV/atom
- Ho5Pd2Bi: a 7.773 Å, c 13.212 Å, volume per formula unit 199.6 Å³, J–Ho distance 2.93 Å, formation energy -0.779 eV/atom
- Ho5Pt2Bi: a 7.777 Å, c 13.237 Å, volume per formula unit 200.1 Å³, J–Ho distance 2.89 Å, formation energy -0.994 eV/atom